# Crystal structure (computed, ±0.7 kcal/mol per atom)

CaCr2O7
Space group P2_1 (No. 4), 20 atoms in the conventional cell
Cell: a = 6.974 Å, b = 6.803 Å, c = 7.116 Å, β = 109.69 °
Ca ×2 at 0.7842 0.9521 0.8986
Cr ×2 at 0.3265 0.9027 0.0791
Cr ×2 at 0.2625 0.2693 0.6035
O ×2 at 0.8205 0.5607 0.4865
O ×2 at 0.8931 0.2895 0.0259
O ×2 at 0.7720 0.9358 0.5696
O ×2 at 0.7024 0.6161 0.8371
O ×2 at 0.8322 0.8360 0.2261
O ×2 at 0.4612 0.7424 0.2686
O ×2 at 0.4512 0.9204 0.9262
Volume 158.9 Å³ per formula unit, formation energy -465 kcal/mol